Relaxed crystal structure (calculated, from a machine-learned potential, ±0.7 kcal/mol per atom)

### Tl2PbGeS4
Space group P2_1/c (No. 14), 32 atoms in the conventional cell
Cell: a = 10.402 Å, b = 9.026 Å, c = 8.880 Å, β = 93.83 °
Tl ×4 at 0.9447 0.3103 0.4296; neighbours 6 S at 3.02–3.53 Å
Tl ×4 at 0.2278 0.3907 0.9073; neighbours 6 S at 3.00–3.52 Å
Ge ×4 at 0.2599 0.5275 0.2949; neighbours 4 S at 2.18–2.24 Å
Pb ×4 at 0.4474 0.6929 0.6038; neighbours 6 S at 2.79–3.24 Å
S ×4 at 0.7074 0.9393 0.9733; neighbours 1 Ge at 2.21 Å, 2 Pb at 2.86–3.24 Å, 3 Tl at 3.22–3.52 Å
S ×4 at 0.0780 0.0335 0.6745; neighbours 1 Ge at 2.18 Å, 5 Tl at 3.00–3.53 Å
S ×4 at 0.2661 0.7750 0.3193; neighbours 1 Ge at 2.24 Å, 2 Pb at 2.79–3.14 Å, 3 Tl at 3.02–3.32 Å
S ×4 at 0.4240 0.4682 0.1603; neighbours 1 Ge at 2.21 Å, 2 Pb at 2.81–3.11 Å, 1 Tl at 3.01 Å
Volume 207.9 Å³ per formula unit, formation energy −87 kcal/mol

Relaxed crystal structures (±0.03 eV per atom)

Pb2GeTeSe2
Space group P3m1 (No. 156), 6 atoms in the conventional cell
Cell: a = 4.242 Å, c = 10.712 Å
Ge ×1 at 0.3333 0.6667 0.0051; neighbours 3 Te at 2.88 Å
Te ×1 at 0.0000 0.0000 0.8639; neighbours 3 Ge at 2.88 Å, 3 Pb at 3.34 Å
Pb ×1 at 0.0000 0.0000 0.3131; neighbours 6 Se at 2.93–3.18 Å
Pb ×1 at 0.6667 0.3333 0.6521; neighbours 3 Se at 2.92 Å, 3 Te at 3.34 Å
Se ×1 at 0.6667 0.3333 0.1628; neighbours 3 Pb at 2.93 Å
Se ×1 at 0.3333 0.6667 0.5029; neighbours 6 Pb at 2.92–3.18 Å
Volume 167.0 Å³ per formula unit, formation energy -2.03 eV per formula unit

---

GePb4Te5
Space group R-3m (No. 166), 30 atoms in the conventional cell
Cell: a = 4.458 Å, c = 55.134 Å
Ge ×3 at 0.0000 0.0000 0.0000; neighbours 6 Te at 3.01 Å
Te ×6 at 0.3333 0.6667 0.9716; neighbours 3 Ge at 3.01 Å, 3 Pb at 3.21 Å
Te ×3 at 0.6667 0.3333 0.8333; neighbours 6 Pb at 3.20 Å
Te ×6 at 0.0000 0.0000 0.9022; neighbours 6 Pb at 3.20 Å
Pb ×6 at 0.6667 0.3333 0.7300; neighbours 6 Te at 3.20–3.21 Å
Pb ×6 at 0.0000 0.0000 0.7989; neighbours 6 Te at 3.20 Å
Volume 316.3 Å³ per formula unit, formation energy -2.77 eV per formula unit
Same arrangement of atoms: ZnNi4O5, InPb4Te5, K4NaCl5, CdHg4Se5